Relaxed crystal structures (calculated, from a machine-learned potential, ±1.2 kcal/mol per atom)

BC2N
Space group Cm (No. 8), 16 atoms in the conventional cell
Cell: a = 5.135 Å, b = 5.098 Å, c = 3.617 Å, β = 90.24 °
B ×2; neighbours 1 C at 1.58 Å, 2 N at 1.58 Å, 1 B at 1.60 Å
B ×2; neighbours 3 C at 1.56 Å, 1 B at 1.60 Å
C ×2; neighbours 3 C at 1.54–1.57 Å, 1 B at 1.58 Å
C ×4; neighbours 1 C at 1.54 Å, 2 N at 1.56–1.59 Å, 1 B at 1.56 Å
C ×2; neighbours 2 N at 1.55 Å, 1 C at 1.57 Å, 1 B at 1.57 Å
N ×4; neighbours 3 C at 1.55–1.59 Å, 1 B at 1.58 Å
Volume 23.7 Å³ per formula unit, formation energy 18 kcal/mol

---

B2C3N6
Space group P-1 (No. 2), 11 atoms in the conventional cell
Cell: a = 2.676 Å, b = 6.042 Å, c = 7.503 Å, α = 98.30 °, β = 97.68 °, γ = 92.43 °
B ×2; neighbours 3 N at 1.40–1.50 Å
C ×2; neighbours 2 N at 1.16–1.35 Å
C ×1; neighbours 2 N at 1.20 Å
N ×2; neighbours 1 C at 1.35 Å, 2 B at 1.50 Å
N ×2; neighbours 1 C at 1.20 Å, 1 B at 1.40 Å
N ×2; neighbours 1 C at 1.16 Å
Volume 118.7 Å³ per formula unit, formation energy 21 kcal/mol

---

B2C3N6
Space group R-3c (No. 167), 66 atoms in the conventional cell
Cell: a = 8.132 Å, c = 16.629 Å
B ×12; neighbours 3 N at 1.43 Å
C ×18; neighbours 2 N at 1.21 Å
N ×36; neighbours 1 C at 1.21 Å, 1 B at 1.43 Å
Volume 158.7 Å³ per formula unit, formation energy -3 kcal/mol

---

B2C3N6
Space group C2/c (No. 15), 88 atoms in the conventional cell
Cell: a = 19.232 Å, b = 4.331 Å, c = 6.890 Å, β = 99.01 °
B ×8; neighbours 3 N at 1.43–1.49 Å
B ×8; neighbours 3 N at 1.39–1.44 Å
C ×8; neighbours 4 N at 1.44–1.53 Å
C ×8; neighbours 4 N at 1.45–1.58 Å
C ×8; neighbours 4 N at 1.45–1.57 Å
N ×8; neighbours 1 B at 1.45 Å, 2 C at 1.45–1.49 Å
N ×8; neighbours 1 B at 1.49 Å, 2 C at 1.55–1.58 Å
N ×8; neighbours 1 B at 1.39 Å, 2 C at 1.53–1.57 Å
N ×8; neighbours 2 C at 1.44–1.46 Å, 1 B at 1.44 Å
N ×8; neighbours 1 B at 1.40 Å, 2 C at 1.45–1.51 Å
N ×8; neighbours 1 B at 1.43 Å, 2 C at 1.45–1.50 Å
Volume 70.9 Å³ per formula unit, formation energy 86 kcal/mol

---

B2C3N6
Space group C2 (No. 5), 22 atoms in the conventional cell
Cell: a = 7.727 Å, b = 8.125 Å, c = 5.630 Å, β = 93.77 °
B ×4; neighbours 3 N at 1.43 Å
C ×4; neighbours 2 N at 1.21 Å
C ×2; neighbours 2 N at 1.21 Å
N ×4; neighbours 1 C at 1.21 Å, 1 B at 1.43 Å
N ×4; neighbours 1 C at 1.21 Å, 1 B at 1.43 Å
N ×4; neighbours 1 C at 1.21 Å, 1 B at 1.43 Å
Volume 176.3 Å³ per formula unit, formation energy -1 kcal/mol

---

B2CN
Space group R3m (No. 160), 12 atoms in the conventional cell
Cell: a = 2.565 Å, c = 13.205 Å
B ×3; neighbours 3 N at 1.58 Å, 1 C at 1.60 Å
B ×3; neighbours 1 N at 1.51 Å, 3 C at 1.65 Å
C ×3; neighbours 4 B at 1.60–1.65 Å
N ×3; neighbours 4 B at 1.51–1.58 Å
Volume 25.1 Å³ per formula unit, formation energy -34 kcal/mol

---

BC2N
Space group C2/m (No. 12), 16 atoms in the conventional cell
Cell: a = 5.106 Å, b = 5.117 Å, c = 4.166 Å, β = 106.82 °
B ×4; neighbours 1 N at 1.41 Å, 2 C at 1.59 Å
C ×8; neighbours 1 N at 1.46 Å, 2 C at 1.56–1.58 Å, 1 B at 1.59 Å
N ×4; neighbours 1 B at 1.41 Å, 2 C at 1.46 Å
Volume 26.0 Å³ per formula unit, formation energy -6 kcal/mol

---

BC2N
Space group C2 (No. 5), 16 atoms in the conventional cell
Cell: a = 6.958 Å, b = 4.976 Å, c = 4.340 Å, β = 113.45 °
B ×4; neighbours 1 N at 1.41 Å, 1 C at 1.48 Å, 1 B at 1.55 Å
C ×4; neighbours 1 N at 1.39 Å, 1 C at 1.43 Å, 1 B at 1.48 Å
C ×4; neighbours 1 N at 1.41 Å, 2 C at 1.43–1.51 Å
N ×4; neighbours 2 C at 1.39–1.41 Å, 1 B at 1.41 Å
Volume 34.5 Å³ per formula unit, formation energy 6 kcal/mol


NaBC4N4
Space group Fd-3m (No. 227), 80 atoms in the conventional cell
Cell: a = 11.763 Å
Na ×8; neighbours 4 N at 2.35 Å
B ×8; neighbours 4 C at 1.59 Å
C ×32; neighbours 1 N at 1.15 Å, 1 B at 1.59 Å
N ×32; neighbours 1 C at 1.15 Å, 1 Na at 2.35 Å
Volume 203.5 Å³ per formula unit, formation energy -3 kcal/mol

RbBC4N4
Space group I4_1/a (No. 88), 40 atoms in the conventional cell
Cell: a = 7.034 Å, c = 14.437 Å
Rb ×4; neighbours 8 N at 3.02–3.13 Å
B ×4; neighbours 4 C at 1.59 Å
C ×16; neighbours 1 N at 1.16 Å, 1 B at 1.59 Å
N ×16; neighbours 1 C at 1.16 Å, 2 Rb at 3.02–3.13 Å
Volume 178.6 Å³ per formula unit, formation energy -14 kcal/mol

RbBC2N2
Space group P1 (No. 1), 24 atoms in the conventional cell
Cell: a = 8.178 Å, b = 8.180 Å, c = 8.753 Å, α = 117.10 °, β = 117.04 °, γ = 90.01 °
Rb ×1; neighbours 6 N at 2.99–3.79 Å
Rb ×1; neighbours 6 N at 2.98–3.82 Å
Rb ×1; neighbours 6 N at 2.98–3.82 Å
Rb ×1; neighbours 6 N at 2.98–3.80 Å
B ×1; neighbours 1 N at 1.44 Å, 2 C at 1.50–1.55 Å
B ×1; neighbours 1 N at 1.44 Å, 2 C at 1.50–1.55 Å
B ×1; neighbours 1 N at 1.44 Å, 2 C at 1.50–1.55 Å
B ×1; neighbours 1 N at 1.44 Å, 2 C at 1.50–1.55 Å
C ×1; neighbours 1 N at 1.16 Å, 1 B at 1.55 Å
C ×1; neighbours 1 N at 1.16 Å, 1 B at 1.55 Å
C ×1; neighbours 1 N at 1.27 Å, 1 B at 1.50 Å
C ×1; neighbours 1 N at 1.27 Å, 1 B at 1.50 Å
C ×1; neighbours 1 N at 1.27 Å, 1 B at 1.50 Å
C ×1; neighbours 1 N at 1.27 Å, 1 B at 1.50 Å
C ×1; neighbours 1 N at 1.16 Å, 1 B at 1.55 Å
C ×1; neighbours 1 N at 1.16 Å, 1 B at 1.55 Å
N ×1; neighbours 1 C at 1.16 Å, 3 Rb at 2.99–3.03 Å
N ×1; neighbours 1 C at 1.16 Å, 3 Rb at 2.98–3.04 Å
N ×1; neighbours 1 C at 1.27 Å, 1 B at 1.44 Å, 3 Rb at 3.10–3.82 Å
N ×1; neighbours 1 C at 1.27 Å, 1 B at 1.44 Å, 3 Rb at 3.12–3.79 Å
N ×1; neighbours 1 C at 1.27 Å, 1 B at 1.44 Å, 3 Rb at 3.12–3.80 Å
N ×1; neighbours 1 C at 1.27 Å, 1 B at 1.44 Å, 3 Rb at 3.10–3.82 Å
N ×1; neighbours 1 C at 1.16 Å, 3 Rb at 2.98–3.04 Å
N ×1; neighbours 1 C at 1.16 Å, 3 Rb at 2.98–3.04 Å
Volume 112.0 Å³ per formula unit, formation energy 7 kcal/mol

TlBC2N2
Space group P1 (No. 1), 24 atoms in the conventional cell
Cell: a = 6.422 Å, b = 8.770 Å, c = 8.830 Å, α = 61.13 °, β = 68.78 °, γ = 80.09 °
Tl ×1; neighbours 1 N at 2.74 Å
Tl ×1; neighbours 4 N at 2.88–3.09 Å
Tl ×1; neighbours 2 N at 2.65–2.73 Å
Tl ×1; neighbours 1 N at 2.77 Å
B ×1; neighbours 1 N at 1.45 Å, 2 C at 1.51–1.53 Å
B ×1; neighbours 1 N at 1.44 Å, 2 C at 1.51 Å
B ×1; neighbours 1 N at 1.47 Å, 2 C at 1.48–1.53 Å
B ×1; neighbours 1 N at 1.47 Å, 2 C at 1.48–1.52 Å
C ×1; neighbours 1 N at 1.18 Å, 1 B at 1.51 Å
C ×1; neighbours 1 N at 1.17 Å, 1 B at 1.52 Å
C ×1; neighbours 1 N at 1.17 Å, 1 B at 1.53 Å
C ×1; neighbours 1 N at 1.17 Å, 1 B at 1.53 Å
C ×1; neighbours 1 N at 1.17 Å, 1 B at 1.52 Å
C ×1; neighbours 1 N at 1.17 Å, 1 B at 1.51 Å
C ×1; neighbours 1 N at 1.19 Å, 1 B at 1.48 Å
C ×1; neighbours 1 N at 1.19 Å, 1 B at 1.48 Å
N ×1; neighbours 1 C at 1.18 Å, 1 B at 1.47 Å
N ×1; neighbours 1 C at 1.17 Å, 2 Tl at 2.65–2.88 Å
N ×1; neighbours 1 C at 1.17 Å, 1 Tl at 2.73 Å
N ×1; neighbours 1 C at 1.17 Å, 2 Tl at 2.74–2.95 Å
N ×1; neighbours 1 C at 1.17 Å, 2 Tl at 2.77–3.00 Å
N ×1; neighbours 1 C at 1.17 Å, 1 B at 1.47 Å, 1 Tl at 3.09 Å
N ×1; neighbours 1 C at 1.19 Å, 1 B at 1.44 Å
N ×1; neighbours 1 C at 1.19 Å, 1 B at 1.45 Å
Volume 101.5 Å³ per formula unit, formation energy 48 kcal/mol

TlBC4N4
Space group I4_1/a (No. 88), 40 atoms in the conventional cell
Cell: a = 6.989 Å, c = 14.331 Å
Tl ×4; neighbours 8 N at 2.99–3.10 Å
B ×4; neighbours 4 C at 1.59 Å
C ×16; neighbours 1 N at 1.16 Å, 1 B at 1.59 Å
N ×16; neighbours 1 C at 1.16 Å, 2 Tl at 2.99–3.10 Å
Volume 175.0 Å³ per formula unit, formation energy 49 kcal/mol

NaBC
Space group P6_3/mmc (No. 194), 6 atoms in the conventional cell
Cell: a = 2.810 Å, c = 8.300 Å
Na ×2; neighbours 6 B at 2.63 Å, 6 C at 2.63 Å, 6 Na at 2.81 Å
B ×2; neighbours 3 C at 1.62 Å, 6 Na at 2.63 Å
C ×2; neighbours 3 B at 1.62 Å, 6 Na at 2.63 Å
Volume 28.4 Å³ per formula unit, formation energy -7 kcal/mol

Na5Sr2B10C2O26
Space group C2/c (No. 15), 180 atoms in the conventional cell
Cell: a = 11.286 Å, b = 6.521 Å, c = 26.388 Å, β = 94.82 °
Na ×4; neighbours 8 O at 2.37–3.04 Å
Na ×8; neighbours 7 O at 2.32–2.89 Å
Na ×8; neighbours 7 O at 2.33–2.65 Å
Sr ×8; neighbours 9 O at 2.52–2.84 Å
B ×8; neighbours 4 O at 1.44–1.55 Å
B ×8; neighbours 4 O at 1.43–1.53 Å
B ×8; neighbours 3 O at 1.36 Å
B ×8; neighbours 3 O at 1.35–1.40 Å
B ×8; neighbours 4 O at 1.44–1.48 Å
C ×8; neighbours 3 O at 1.26–1.31 Å
O ×8; neighbours 2 B at 1.36–1.48 Å, 1 Na at 2.54 Å, 1 Sr at 2.57 Å
O ×8; neighbours 1 B at 1.40 Å, 2 Na at 2.49–2.89 Å
O ×8; neighbours 1 C at 1.27 Å, 2 Na at 2.33–2.40 Å, 1 Sr at 2.62 Å
O ×8; neighbours 1 C at 1.26 Å, 2 Na at 2.38–2.58 Å, 1 Sr at 2.61 Å
O ×8; neighbours 2 B at 1.36–1.49 Å, 1 Na at 2.45 Å, 1 Sr at 2.84 Å
O ×8; neighbours 2 B at 1.43 Å, 1 Na at 2.43 Å, 1 Sr at 2.67 Å
O ×8; neighbours 2 B at 1.37–1.46 Å, 1 Sr at 2.54 Å
O ×8; neighbours 1 B at 1.48 Å, 1 Sr at 2.52 Å, 1 Na at 3.04 Å
O ×8; neighbours 2 B at 1.35–1.53 Å, 2 Na at 2.32–2.43 Å
O ×8; neighbours 2 B at 1.44–1.46 Å, 1 Na at 2.37 Å, 1 Sr at 2.61 Å
O ×8; neighbours 2 B at 1.35–1.55 Å, 2 Na at 2.39–2.65 Å
O ×8; neighbours 1 C at 1.31 Å, 2 Na at 2.36–2.44 Å
O ×8; neighbours 2 B at 1.44 Å, 1 Sr at 2.59 Å, 1 Na at 2.60 Å
Volume 483.8 Å³ per formula unit, formation energy -2440 kcal/mol

Nb4B3C2
Space group Cmcm (No. 63), 36 atoms in the conventional cell
Cell: a = 3.221 Å, b = 37.615 Å, c = 3.126 Å
Nb ×4; neighbours 12 B at 2.41–2.47 Å, 8 Nb at 3.05–3.22 Å
Nb ×4; neighbours 1 C at 2.12 Å, 6 B at 2.35–2.37 Å, 10 Nb at 3.05–3.22 Å
Nb ×4; neighbours 6 C at 2.16–2.26 Å, 12 Nb at 3.12–3.22 Å
Nb ×4; neighbours 5 C at 2.19–2.24 Å, 1 B at 2.87 Å, 12 Nb at 3.08–3.22 Å
B ×4; neighbours 2 B at 1.83 Å, 7 Nb at 2.37–2.87 Å
B ×4; neighbours 3 B at 1.82–1.83 Å, 6 Nb at 2.35–2.42 Å
B ×4; neighbours 3 B at 1.80–1.82 Å, 6 Nb at 2.41 Å
C ×4; neighbours 6 Nb at 2.12–2.24 Å
C ×4; neighbours 6 Nb at 2.19–2.26 Å
Volume 94.7 Å³ per formula unit, formation energy -158 kcal/mol